## Crystal structures (computed, ±1.2 kcal/mol per atom)

### BaOs2N4
Space group Pa-3 (No. 205), 84 atoms in the conventional cell
Cell: a = 10.946 Å
Ba ×4 at 0.0000 0.0000 0.5000; neighbours 12 N at 2.99–3.60 Å
Ba ×8 at 0.6423 0.3577 0.8577; neighbours 9 N at 2.73–3.04 Å
Os ×24 at 0.9081 0.1809 0.8466; neighbours 4 N at 1.81–1.94 Å
N ×24 at 0.8903 0.3152 0.7515; neighbours 2 Os at 1.81–1.94 Å, 3 Ba at 2.99–3.60 Å
N ×24 at 0.9505 0.2312 0.0106; neighbours 2 Os at 1.89–1.93 Å, 2 Ba at 2.73–2.99 Å
Volume 109.3 Å³ per formula unit, formation energy 46 kcal/mol

### SrFe4Sb12
Space group Im-3 (No. 204), 34 atoms in the conventional cell
Cell: a = 9.126 Å
Sr ×2 at 0.0000 0.0000 0.0000; neighbours 12 Sb at 3.42 Å, 8 Fe at 3.95 Å
Fe ×8 at 0.2500 0.2500 0.7500; neighbours 6 Sb at 2.55 Å, 2 Sr at 3.95 Å
Sb ×24 at 0.3393 0.5000 0.8380; neighbours 2 Fe at 2.55 Å, 2 Sb at 2.93–2.96 Å, 1 Sr at 3.42 Å
Volume 380.1 Å³ per formula unit, formation energy -83 kcal/mol
Same arrangement of atoms: CeRu4P12, PrRu4As12, YbFe4P12, CaFe4Sb12

### Na10Zn3Ti5P12O48
Space group P1 (No. 1), 234 atoms in the conventional cell
Cell: a = 8.702 Å, b = 15.045 Å, c = 21.355 Å, α = 90.03 °, β = 90.09 °, γ = 90.01 °
Na: neighbours 6 to 9 O at 2.26–3.04 Å
Ti: neighbours 6 O at 1.85–2.10 Å
Zn: neighbours 6 O at 1.92–2.25 Å
P: neighbours 4 O at 1.48–1.60 Å
O: neighbours 1 P at 1.48–1.60 Å, 0 to 1 Ti at 1.85–2.10 Å, 0 to 1 Zn at 1.92–2.25 Å, 0 to 3 Na at 2.26–3.04 Å
Volume 931.9 Å³ per formula unit, formation energy -4763 kcal/mol

### Ba2ZnV2O8
Space group P2_1/c (No. 14), 52 atoms in the conventional cell
Cell: a = 7.852 Å, b = 16.053 Å, c = 6.167 Å, β = 90.49 °
Ba ×4 at 0.8633 0.4555 0.7648; neighbours 11 O at 2.64–3.41 Å
Ba ×4 at 0.3605 0.3713 0.7220; neighbours 9 O at 2.63–3.33 Å
V ×4 at 0.8988 0.6704 0.7337; neighbours 4 O at 1.67–1.82 Å
V ×4 at 0.6257 0.0902 0.7452; neighbours 4 O at 1.68–1.77 Å
Zn ×4 at 0.7778 0.2502 0.5029; neighbours 4 O at 1.94 Å
O ×4 at 0.1084 0.3857 0.0341; neighbours 1 V at 1.69 Å, 3 Ba at 2.77–2.84 Å
O ×4 at 0.6530 0.3552 0.4915; neighbours 1 V at 1.77 Å, 1 Zn at 1.95 Å, 2 Ba at 2.72–2.85 Å
O ×4 at 0.2111 0.9766 0.2777; neighbours 1 V at 1.68 Å, 4 Ba at 2.73–3.41 Å
O ×4 at 0.2881 0.2162 0.8220; neighbours 1 V at 1.67 Å, 2 Ba at 2.63–2.89 Å
O ×4 at 0.6314 0.3484 0.0078; neighbours 1 V at 1.77 Å, 1 Zn at 1.96 Å, 2 Ba at 2.77–2.93 Å
O ×4 at 0.5502 0.9686 0.2398; neighbours 1 V at 1.68 Å, 3 Ba at 2.75–3.33 Å
O ×4 at 0.9229 0.6003 0.5302; neighbours 1 V at 1.70 Å, 3 Ba at 2.64–2.78 Å
O ×4 at 0.0712 0.7539 0.2456; neighbours 1 V at 1.82 Å, 2 Zn at 1.94 Å, 1 Ba at 3.40 Å
Volume 194.3 Å³ per formula unit, formation energy -840 kcal/mol

### MoW3Te6S2
Space group P3m1 (No. 156), 12 atoms in the conventional cell
Cell: a = 3.412 Å, c = 36.052 Å
Te ×1 at 0.6667 0.3333 0.3405; neighbours 3 W at 2.70 Å
Te ×1 at 0.6667 0.3333 0.7022; neighbours 3 W at 2.70 Å
Te ×1 at 0.0000 0.0000 0.0414; neighbours 3 Mo at 2.69 Å
Te ×1 at 0.0000 0.0000 0.1436; neighbours 3 Mo at 2.70 Å
Te ×1 at 0.6667 0.3333 0.2380; neighbours 3 W at 2.70 Å
Te ×1 at 0.6667 0.3333 0.5998; neighbours 3 W at 2.70 Å
Mo ×1 at 0.6667 0.3333 0.0924; neighbours 6 Te at 2.69 Å, 6 Mo at 3.41 Å
W ×1 at 0.6667 0.3333 0.4701; neighbours 6 S at 2.47 Å
W ×1 at 0.0000 0.0000 0.2893; neighbours 6 Te at 2.70 Å, 6 W at 3.41 Å
W ×1 at 0.0000 0.0000 0.6511; neighbours 6 Te at 2.70 Å, 6 W at 3.41 Å
S ×1 at 0.0000 0.0000 0.4289; neighbours 3 W at 2.47 Å
S ×1 at 0.0000 0.0000 0.5114; neighbours 3 W at 2.47 Å
Volume 363.5 Å³ per formula unit, formation energy -80 kcal/mol

### MgMn6O7F5
Space group P1 (No. 1), 19 atoms in the conventional cell
Cell: a = 5.726 Å, b = 5.960 Å, c = 7.631 Å, α = 105.74 °, β = 98.79 °, γ = 114.14 °
Mg ×1 at 0.0046 0.9950 0.5046; neighbours 3 F at 1.98–2.01 Å, 3 O at 2.00–2.03 Å
Mn ×1 at 0.6633 0.4776 0.1422; neighbours 4 O at 1.87–2.00 Å, 2 F at 2.14–2.43 Å
Mn ×1 at 0.3674 0.9820 0.3201; neighbours 3 O at 1.88–2.00 Å, 3 F at 1.91–2.34 Å
Mn ×1 at 0.6245 0.0217 0.6844; neighbours 3 O at 1.82–2.02 Å, 3 F at 2.01–2.34 Å
Mn ×1 at 0.3252 0.5255 0.8512; neighbours 4 O at 1.86–2.01 Å, 1 F at 2.23 Å
Mn ×1 at 0.9968 0.4855 0.4872; neighbours 4 O at 1.89–1.94 Å, 1 F at 2.25 Å
Mn ×1 at 0.9962 0.0106 0.0097; neighbours 2 O at 1.98 Å, 4 F at 2.11–2.19 Å
O ×1 at 0.0327 0.6939 0.3276; neighbours 3 Mn at 1.94–2.00 Å, 1 Mg at 2.01 Å
O ×1 at 0.3392 0.7100 0.6739; neighbours 3 Mn at 1.88–1.95 Å
O ×1 at 0.4094 0.1378 0.5801; neighbours 2 Mn at 1.82–1.88 Å, 1 Mg at 2.03 Å
O ×1 at 0.9588 0.2960 0.6599; neighbours 3 Mn at 1.94–2.02 Å, 1 Mg at 2.00 Å
O ×1 at 0.6424 0.2913 0.3188; neighbours 3 Mn at 1.88–1.95 Å
O ×1 at 0.3048 0.3136 0.9957; neighbours 3 Mn at 1.87–1.99 Å
O ×1 at 0.6847 0.6827 0.9908; neighbours 3 Mn at 1.86–1.98 Å
F ×1 at 0.8719 0.8541 0.6971; neighbours 1 Mg at 1.98 Å, 2 Mn at 2.05–2.19 Å
F ×1 at 0.6133 0.8139 0.3724; neighbours 1 Mg at 1.99 Å, 3 Mn at 2.08–2.43 Å
F ×1 at 0.2456 0.8195 0.0479; neighbours 3 Mn at 1.91–2.23 Å
F ×1 at 0.0835 0.1732 0.3165; neighbours 1 Mg at 2.01 Å, 3 Mn at 2.16–2.34 Å
F ×1 at 0.7641 0.2019 0.9699; neighbours 3 Mn at 2.01–2.14 Å
Volume 218.2 Å³ per formula unit, formation energy -1055 kcal/mol